Crystal structures (calculated, ±0.05 eV/atom)

AgLuS2
Space group P4/mmm (No. 123), 4 atoms in the conventional cell
Cell: a = 3.870 Å, c = 5.322 Å
Lu ×1 at 0.5000 0.5000 0.5000; neighbours 6 S at 2.66–2.74 Å
Ag ×1 at 0.0000 0.0000 0.0000; neighbours 6 S at 2.66–2.74 Å
S ×1 at 0.0000 0.0000 0.5000; neighbours 2 Ag at 2.66 Å, 4 Lu at 2.74 Å
S ×1 at 0.5000 0.5000 0.0000; neighbours 2 Lu at 2.66 Å, 4 Ag at 2.74 Å
Volume 79.7 Å³ per formula unit, formation energy -1.395 eV/atom

LuAgSn
Space group P-62m (No. 189), 9 atoms in the conventional cell
Cell: a = 7.208 Å, c = 4.390 Å
Lu ×3 at 0.0000 0.4298 0.5000; neighbours 5 Sn at 3.07–3.10 Å, 6 Ag at 3.21–3.47 Å, 6 Lu at 3.71–4.39 Å
Ag ×3 at 0.2458 0.2458 0.0000; neighbours 4 Sn at 2.77–2.82 Å, 2 Ag at 3.07 Å, 6 Lu at 3.21–3.47 Å
Sn ×2 at 0.3333 0.6667 0.0000; neighbours 3 Ag at 2.77 Å, 6 Lu at 3.07 Å
Sn ×1 at 0.0000 0.0000 0.5000; neighbours 6 Ag at 2.82 Å, 3 Lu at 3.10 Å
Volume 65.8 Å³ per formula unit, formation energy -0.601 eV/atom

LuAgSn
Space group P6_3mc (No. 186), 6 atoms in the conventional cell
Cell: a = 4.610 Å, c = 7.199 Å
Lu ×2 at 0.0000 0.0000 0.4994; neighbours 6 Ag at 2.98–3.50 Å, 6 Sn at 3.09–3.34 Å, 8 Lu at 3.60–4.61 Å
Ag ×2 at 0.6667 0.3333 0.1844; neighbours 4 Sn at 2.75–2.91 Å, 6 Lu at 2.98–3.50 Å
Sn ×2 at 0.3333 0.6667 0.2802; neighbours 4 Ag at 2.75–2.91 Å, 6 Lu at 3.09–3.34 Å
Volume 66.2 Å³ per formula unit, formation energy -0.606 eV/atom